Relaxed crystal structures (computed, from a machine-learned potential, ±5 kJ/mol per atom)

AgYO3
Space group Cmc2_1 (No. 36), 60 atoms in the conventional cell
Cell: a = 11.340 Å, b = 6.201 Å, c = 11.527 Å
Y ×8 at 0.1672 0.4864 0.7655
Y ×4 at 0.5000 0.5080 0.2287
Ag ×4 at 0.0000 0.6551 0.4931
Ag ×8 at 0.3336 0.3479 0.0016
O ×8 at 0.1680 0.4258 0.9689
O ×4 at 0.0000 0.9170 0.0370
O ×4 at 0.0000 0.3641 0.1654
O ×8 at 0.1828 0.1605 0.6722
O ×4 at 0.0000 0.3095 0.8234
O ×8 at 0.1515 0.1634 0.3306
Volume 67.6 Å³ per formula unit, formation energy -952 kJ/mol

CaLaFeTiO6
Space group Pc (No. 7), 20 atoms in the conventional cell
Cell: a = 5.451 Å, b = 5.501 Å, c = 9.451 Å, β = 125.22 °
Ca ×2 at 0.2581 0.2906 0.7497
La ×2 at 0.7443 0.7812 0.7505
Ti ×2 at 0.5008 0.2512 0.5011
Fe ×2 at 0.9989 0.2496 0.9995
O ×2 at 0.8249 0.7646 0.2463
O ×2 at 0.2558 0.9574 0.0406
O ×2 at 0.6655 0.9657 0.4583
O ×2 at 0.1844 0.2685 0.2534
O ×2 at 0.7433 0.4635 0.4636
O ×2 at 0.3240 0.4688 0.0370
Volume 115.8 Å³ per formula unit, formation energy -3029 kJ/mol

Fe3Ti3Sb2O16
Space group P1 (No. 1), 24 atoms in the conventional cell
Cell: a = 5.876 Å, b = 5.907 Å, c = 9.137 Å, α = 90.11 °, β = 90.51 °, γ = 119.36 °
Ti ×1 at 0.6658 0.8336 0.7858
Ti ×1 at 0.1655 0.8265 0.7915
Ti ×1 at 0.8330 0.6763 0.2820
Fe ×1 at 0.1711 0.3371 0.7936
Fe ×1 at 0.8312 0.1739 0.2950
Fe ×1 at 0.3362 0.1681 0.2924
Sb ×1 at 0.3245 0.6596 0.5098
Sb ×1 at 0.6688 0.3301 0.0121
O ×1 at 0.6475 0.8089 0.3981
O ×1 at 0.4734 0.9528 0.6586
O ×1 at 0.3440 0.6834 0.8990
O ×1 at 0.9959 0.9939 0.6950
O ×1 at 0.9854 0.0063 0.1948
O ×1 at 0.1661 0.8240 0.3942
O ×1 at 0.4813 0.5269 0.6585
O ×1 at 0.0436 0.5306 0.6595
O ×1 at 0.8249 0.6510 0.8937
O ×1 at 0.1591 0.3322 0.3998
O ×1 at 0.9621 0.4969 0.1557
O ×1 at 0.5237 0.4781 0.1584
O ×1 at 0.6886 0.3318 0.3967
O ×1 at 0.8265 0.1679 0.8964
O ×1 at 0.5398 0.0481 0.1640
O ×1 at 0.3432 0.1642 0.8999
Volume 276.4 Å³ per formula unit, formation energy -4870 kJ/mol

HoMnNi2
Space group R3m (No. 160), 36 atoms in the conventional cell
Cell: a = 5.124 Å, c = 24.128 Å
Ho ×3 at 0.6667 0.3333 0.6519
Ho ×3 at 0.3333 0.6667 0.4699
Ho ×3 at 0.6667 0.3333 0.5239
Mn ×3 at 0.3333 0.6667 0.3461
Mn ×3 at 0.6667 0.3333 0.3345
Mn ×3 at 0.0000 0.0000 0.5010
Ni ×9 at 0.1663 0.3327 0.5848
Ni ×9 at 0.8321 0.6642 0.4172
Volume 61.0 Å³ per formula unit, formation energy -128 kJ/mol